Relaxed crystal structures (calculated, ±5 kJ/mol per atom)

### AgBiP2Se6
Space group R-3 (No. 148), 60 atoms in the conventional cell
Cell: a = 6.626 Å, c = 39.478 Å
Ag ×6 at 0.6667 0.3333 0.7372
Bi ×6 at 0.0000 0.0000 0.9118
P ×6 at 0.3333 0.6667 0.9446
P ×6 at 0.3333 0.6667 0.8877
Se ×18 at 0.9950 0.3766 0.8725
Se ×18 at 0.6590 0.9659 0.9625
Volume 250.2 Å³ per formula unit, formation energy -196 kJ/mol

---

### Fe3Al
Space group Fm-3m (No. 225), 16 atoms in the conventional cell
Cell: a = 5.761 Å
Al ×4 at 0.0000 0.0000 0.0000
Fe ×4 at 0.0000 0.5000 0.0000
Fe ×8 at 0.2500 0.7500 0.7500
Volume 47.8 Å³ per formula unit, formation energy -55 kJ/mol

---

### Pb2LuVO6
Space group Fm-3m (No. 225), 40 atoms in the conventional cell
Cell: a = 8.043 Å
Lu ×4 at 0.5000 0.0000 0.5000
V ×4 at 0.5000 0.0000 0.0000
Pb ×8 at 0.2500 0.7500 0.7500
O ×24 at 0.2679 0.0000 0.0000
Volume 130.1 Å³ per formula unit, formation energy -2122 kJ/mol

---

### CaGe
Space group Cmcm (No. 63), 8 atoms in the conventional cell
Cell: a = 4.555 Å, b = 10.760 Å, c = 3.991 Å
Ca ×4 at 0.0000 0.3627 0.7500
Ge ×4 at 0.0000 0.0770 0.7500
Volume 48.9 Å³ per formula unit, formation energy -130 kJ/mol

---

Relaxed crystal structures (±0.07 eV per atom)

### CeSmO2
Space group I4_1/amd (No. 141), 16 atoms in the conventional cell, origin choice 2
Cell: a = 4.970 Å, c = 9.938 Å
Ce ×4 at 0.0000 0.7500 0.1250
Sm ×4 at 0.0000 0.2500 0.3750
O ×8 at 0.0000 0.2500 0.1280
Volume 61.4 Å³ per formula unit, formation energy -12.44 eV per formula unit
Same arrangement of atoms: ScUS2, LiErSe2, NdSmO2, LiTbSe2

### MgLaCrWO6
Space group Cm (No. 8), 20 atoms in the conventional cell
Cell: a = 9.218 Å, b = 5.622 Å, c = 5.315 Å, β = 124.74 °
La ×2 at 0.2371 0.0000 0.2292
Mg ×2 at 0.7397 0.0000 0.7943
Cr ×2 at 0.4911 0.0000 0.0008
W ×2 at 0.4882 0.5000 0.5017
O ×2 at 0.2404 0.0000 0.6622
O ×4 at 0.5518 0.2247 0.7898
O ×4 at 0.4270 0.7338 0.1632
O ×2 at 0.7403 0.0000 0.3952
Volume 113.2 Å³ per formula unit, formation energy -26.26 eV per formula unit

### Na12Ca5NbP9O36
Space group P3c1 (No. 158), 126 atoms in the conventional cell
Cell: a = 9.168 Å, c = 22.246 Å
Na ×6 at 0.3368 0.3301 0.2368
Na ×6 at 0.9638 0.6715 0.5863
Na ×6 at 0.6604 0.0174 0.8946
Na ×2 at 0.6667 0.3333 0.4928
Na ×2 at 0.3333 0.6667 0.8317
Na ×2 at 0.0000 0.0000 0.1665
Ca ×2 at 0.6667 0.3333 0.3385
Ca ×2 at 0.6667 0.3333 0.6452
Ca ×2 at 0.3333 0.6667 0.6918
Ca ×2 at 0.0000 0.0000 0.0122
Ca ×2 at 0.0000 0.0000 0.3169
Nb ×2 at 0.3333 0.6667 0.9882
P ×6 at 0.9778 0.3201 0.2473
P ×6 at 0.6311 0.6668 0.5857
P ×6 at 0.3106 0.9922 0.9256
O ×6 at 0.8511 0.2587 0.2998
O ×6 at 0.4279 0.3052 0.6897
O ×6 at 0.5428 0.6576 0.6437
O ×6 at 0.1652 0.6847 0.0338
O ×6 at 0.2541 0.0237 0.9858
O ×6 at 0.7652 0.9360 0.3791
O ×6 at 0.6646 0.1439 0.4082
O ×6 at 0.6347 0.5057 0.5723
O ×6 at 0.3854 0.5025 0.7601
O ×6 at 0.3496 0.8417 0.9303
O ×6 at 0.0182 0.8228 0.0842
O ×6 at 0.0532 0.2047 0.2420
Volume 809.6 Å³ per formula unit, formation energy -175.73 eV per formula unit

### Ti7W6O30
Space group P3 (No. 143), 43 atoms in the conventional cell
Cell: a = 5.113 Å, c = 22.950 Å
Ti ×1 at 0.6667 0.3333 0.2833
Ti ×1 at 0.6667 0.3333 0.0130
Ti ×1 at 0.6667 0.3333 0.8908
Ti ×1 at 0.3333 0.6667 0.9823
Ti ×1 at 0.3333 0.6667 0.7189
Ti ×1 at 0.6667 0.3333 0.6942
Ti ×1 at 0.3333 0.6667 0.3073
W ×1 at 0.6667 0.3333 0.4086
W ×1 at 0.3333 0.6667 0.1097
W ×1 at 0.3333 0.6667 0.5933
W ×1 at 0.0000 0.0000 0.2003
W ×1 at 0.0000 0.0000 0.5009
W ×1 at 0.0000 0.0000 0.8051
O ×3 at 0.2615 0.9309 0.1529
O ×3 at 0.0829 0.3338 0.5504
O ×3 at 0.4213 0.0168 0.3464
O ×3 at 0.3190 0.9994 0.7489
O ×3 at 0.9762 0.3918 0.9475
O ×3 at 0.3265 0.2772 0.8448
O ×3 at 0.3336 0.2510 0.4511
O ×3 at 0.0167 0.5939 0.6548
O ×3 at 0.3245 0.3252 0.2514
O ×3 at 0.5854 0.9777 0.0491
Volume 519.7 Å³ per formula unit, formation energy -113.08 eV per formula unit

### Ga4Bi3N
Space group Amm2 (No. 38), 16 atoms in the conventional cell
Cell: a = 4.099 Å, b = 8.362 Å, c = 11.854 Å
Ga ×2 at 0.0000 0.0000 0.3603
Ga ×4 at 0.5000 0.3045 0.6022
Ga ×2 at 0.0000 0.0000 0.9319
Bi ×4 at 0.0000 0.7700 0.7465
Bi ×2 at 0.5000 0.0000 0.5032
N ×2 at 0.5000 0.0000 0.0072
Volume 203.2 Å³ per formula unit, formation energy 1.49 eV per formula unit

### PuReB2
Space group Pnma (No. 62), 16 atoms in the conventional cell
Cell: a = 5.797 Å, b = 5.347 Å, c = 6.432 Å
Pu ×4 at 0.0061 0.2500 0.8364
Re ×4 at 0.1834 0.2500 0.3135
B ×8 at 0.3651 0.0789 0.0358
Volume 49.8 Å³ per formula unit, formation energy -1.83 eV per formula unit

### Fe2Al
Space group Fd-3m (No. 227), 24 atoms in the conventional cell, origin choice 2
Cell: a = 6.719 Å
Al ×8 at 0.6250 0.1250 0.1250
Fe ×16 at 0.7500 0.0000 0.7500
Volume 37.9 Å³ per formula unit, formation energy -0.11 eV per formula unit
Same arrangement of atoms: NaPt2, PuZn2, YbRh2, PrPt2

### Tb4H9
Space group I4/mmm (No. 139), 26 atoms in the conventional cell
Cell: a = 5.175 Å, c = 10.357 Å
Tb ×4 at 0.5000 0.0000 0.5000
Tb ×4 at 0.5000 0.5000 0.2444
H ×16 at 0.2403 0.7597 0.1273
H ×2 at 0.5000 0.5000 0.0000
Volume 138.7 Å³ per formula unit, formation energy -9.35 eV per formula unit